Crystal structures of Sr2MgRu3O10 (computed, ±7 meV/atom)

1) P1, 200.9 Å³ per formula unit, relative energy 14 meV/atom; a = 5.656 Å, b = 5.676 Å, c = 6.662 Å, α = 78.9 °, β = 89.0 °, γ = 73.3 °
   Sr: 7 to 8 O at 2.37–3.32 Å
   Mg: 4 O at 1.88–2.04 Å
   Ru: 6 O at 1.88–2.07 Å, 0 to 1 Ru at 2.54 Å
   O: 1 to 2 Ru at 1.88–2.07 Å, 1 to 2 Sr at 2.37–3.32 Å, 0 to 1 Mg at 1.88–2.04 Å
2) P1, 197.1 Å³ per formula unit, relative energy 0 meV/atom; a = 5.564 Å, b = 6.028 Å, c = 6.614 Å, α = 72.0 °, β = 86.1 °, γ = 69.3 °
   Sr: 10 O at 2.37–3.36 Å
   Mg: 5 O at 1.93–2.18 Å
   Ru: 6 O at 1.83–2.02 Å, 0 to 1 Ru at 2.55 Å
   O: 1 to 2 Ru at 1.83–2.02 Å, 0 to 1 Mg at 1.93–2.18 Å, 1 to 3 Sr at 2.37–3.36 Å

Crystal structures of Sr2MgSi2O7

a) P-42_1m, 163.7 Å³ per formula unit, relative energy 0 meV/atom; a = 7.981 Å, c = 5.141 Å
   Sr: 8 O at 2.54–2.77 Å
   Mg: 4 O at 1.93 Å
   Si: 4 O at 1.60–1.66 Å
   O: 1 to 2 Si at 1.60–1.66 Å, 0 to 1 Mg at 1.93 Å, 2 to 3 Sr at 2.54–2.77 Å

b) P2_1/c, 160.1 Å³ per formula unit, relative energy 24 meV/atom; a = 9.421 Å, b = 7.888 Å, c = 10.235 Å, β = 122.7 °
   Sr: 8 O at 2.44–3.17 Å
   Mg: 4 O at 1.93–1.96 Å
   Si: 4 O at 1.61–1.68 Å
   O: 1 to 2 Si at 1.61–1.68 Å, 0 to 1 Mg at 1.93–1.96 Å, 2 to 3 Sr at 2.44–3.17 Å

Crystal structures of Sr2MgTi2S6 (±1.7 kcal/mol)

1) C2/m, 243.8 Å³ per formula unit, energy above the lowest 13.0 kcal/mol
   Sr: 8 S at 2.90–3.68 Å
   Mg: 4 S at 2.45 Å
   Ti: 6 S at 2.42–2.55 Å
   S: 2 Ti at 2.42–2.55 Å, 2 to 4 Sr at 2.90–3.68 Å, 0 to 1 Mg at 2.45 Å

2) P1, 239.9 Å³ per formula unit, energy above the lowest 0.0 kcal/mol
   Sr: 7 S at 2.86–3.51 Å
   Mg: 5 S at 2.44–2.78 Å
   Ti: 6 S at 2.34–2.78 Å, 1 Ti at 2.76 Å
   S: 2 Ti at 2.34–2.78 Å, 0 to 1 Mg at 2.44–2.78 Å, 2 to 3 Sr at 2.86–3.51 Å

3) P1, 239.2 Å³ per formula unit, energy above the lowest 1.4 kcal/mol
   Sr: 8 to 9 S at 2.82–3.87 Å
   Mg: 5 S at 2.48–2.75 Å
   Ti: 6 S at 2.40–2.66 Å, 1 Ti at 2.78 Å
   S: 0 to 1 Mg at 2.48–2.75 Å, 2 Ti at 2.40–2.66 Å, 2 to 3 Sr at 2.82–3.87 Å

Crystal structures of Sr2MgTi6N2O11 (±7 meV/atom)

A) Cm, 285.1 Å³ per formula unit, energy above the lowest 74 meV/atom; a = 15.076 Å, b = 3.792 Å, c = 10.412 Å, β = 106.7 °
   Sr: 4 to 8 O at 2.47–2.75 Å, 0 to 3 N at 2.66–2.80 Å
   Mg: 4 O at 1.84–2.12 Å
   Ti: 2 to 6 O at 1.79–2.50 Å, 0 to 3 N at 1.81–2.13 Å, 0 to 3 Ti at 2.71–2.78 Å
   N: 2 to 4 Ti at 1.81–2.13 Å, 1 to 2 Sr at 2.66–2.80 Å
   O: 1 to 4 Ti at 1.79–2.50 Å, 0 to 2 Sr at 2.47–2.75 Å, 0 to 1 Mg at 1.84–2.12 Å

B) Cm, 270.3 Å³ per formula unit, energy above the lowest 0 meV/atom; a = 15.053 Å, b = 3.857 Å, c = 9.434 Å, β = 99.2 °
   Sr: 5 to 11 O at 2.46–3.36 Å, 0 to 3 N at 3.11–3.23 Å
   Mg: 2 O at 1.97–2.03 Å, 3 N at 2.05–2.10 Å
   Ti: 3 to 6 O at 1.74–2.35 Å, 0 to 3 N at 1.85–2.13 Å, 0 to 3 Ti at 2.81–2.85 Å
   N: 2 to 4 Ti at 1.85–2.13 Å, 1 to 2 Mg at 2.05–2.10 Å, 1 to 2 Sr at 3.11–3.23 Å
   O: 2 to 4 Ti at 1.74–2.35 Å, 0 to 2 Sr at 2.46–3.36 Å, 0 to 1 Mg at 1.97–2.03 Å

C) Cm, 281.4 Å³ per formula unit, energy above the lowest 64 meV/atom; a = 14.953 Å, b = 3.894 Å, c = 10.140 Å, β = 107.6 °
   Sr: 8 O at 2.50–3.32 Å, 0 to 3 N at 2.75–3.24 Å
   Mg: 4 O at 1.94–2.00 Å
   Ti: 3 to 5 O at 1.74–2.53 Å, 0 to 3 N at 1.79–2.00 Å, 0 to 2 Ti at 2.88 Å
   N: 2 to 4 Ti at 1.79–2.00 Å, 1 to 2 Sr at 2.75–3.24 Å
   O: 1 to 4 Ti at 1.74–2.53 Å, 0 to 4 Sr at 2.50–3.32 Å, 0 to 2 Mg at 1.94–2.00 Å

D) Cm, 268.0 Å³ per formula unit, energy above the lowest 32 meV/atom; a = 14.838 Å, b = 3.905 Å, c = 9.298 Å, β = 95.8 °
   Sr: 5 to 8 O at 2.43–3.38 Å, 0 to 3 N at 2.85–3.20 Å
   Mg: 4 O at 1.99–2.02 Å, 1 N at 2.03 Å
   Ti: 3 to 6 O at 1.78–2.29 Å, 0 to 3 N at 1.88–2.01 Å, 0 to 2 Ti at 2.86–2.89 Å
   N: 2 to 4 Ti at 1.88–2.01 Å, 1 to 2 Sr at 2.85–3.20 Å, 0 to 1 Mg at 2.03 Å
   O: 2 to 4 Ti at 1.78–2.29 Å, 0 to 2 Sr at 2.43–3.38 Å, 0 to 2 Mg at 1.99–2.02 Å

Crystal structures of Sr2MgTiMoO6 (±7 kJ/mol)

a) P1, 142.1 Å³ per formula unit, relative energy 163.7 kJ/mol
   Sr: 10 O at 2.35–3.24 Å
   Mg: 5 O at 1.94–2.17 Å
   Ti: 5 O at 1.82–2.12 Å
   Mo: 6 O at 2.07–2.30 Å
   O: 0 to 1 Mg at 1.94–2.17 Å, 1 Mo at 2.07–2.30 Å, 3 to 4 Sr at 2.35–3.24 Å, 0 to 1 Ti at 1.82–2.12 Å
b) P1, 139.9 Å³ per formula unit, relative energy 0.0 kJ/mol
   Sr: 8 to 9 O at 2.43–3.22 Å
   Mg: 5 O at 1.93–2.15 Å
   Ti: 5 O at 1.87–2.32 Å, 1 Mo at 2.67 Å
   Mo: 6 O at 2.03–2.27 Å, 1 Ti at 2.67 Å
   O: 0 to 1 Ti at 1.87–2.32 Å, 1 Mo at 2.03–2.27 Å, 0 to 1 Mg at 1.93–2.15 Å, 2 to 3 Sr at 2.43–3.22 Å

Crystal structures of Sr2MgTiO4 (±1.2 kcal/mol)

a) Cm, 122.7 Å³ per formula unit, relative energy 6.7 kcal/mol; a = 5.625 Å, b = 5.391 Å, c = 8.114 Å, β = 94.3 °
   Sr (0.849, 0.500, 0.712): 9 O at 2.55–3.09 Å
   Sr (0.303, 0.500, 0.396): 5 O at 2.37–3.09 Å
   Mg (0.765, 0.500, 0.142): 3 O at 2.02–2.10 Å
   Ti (0.359, 0.500, 0.935): 5 O at 1.82–2.10 Å
   O (0.850, 0.500, 0.388): 1 Mg at 2.02 Å, 5 Sr at 2.54–3.09 Å
   O (0.394, 0.500, 0.687): 1 Ti at 2.04 Å, 5 Sr at 2.37–3.09 Å
   O (0.152, 0.758, 0.949): 2 Ti at 1.82–2.10 Å, 1 Mg at 2.10 Å, 2 Sr at 2.63–2.83 Å

b) Cm, 135.1 Å³ per formula unit, relative energy 0.0 kcal/mol; a = 19.944 Å, b = 3.712 Å, c = 3.713 Å, β = 100.5 °
   Sr (0.168, 0.000, 0.167): 5 O at 2.31–2.63 Å
   Sr (0.305, 0.500, 0.801): 5 O at 2.65–2.90 Å
   Mg (0.057, 0.500, 0.559): 5 O at 1.96–2.01 Å
   Ti (0.491, 0.500, 0.994): 4 O at 1.93 Å
   O (0.286, 0.000, 0.282): 5 Sr at 2.31–2.65 Å
   O (0.157, 0.500, 0.656): 1 Mg at 1.96 Å, 5 Sr at 2.63–2.90 Å
   O (0.018, 0.500, 0.020): 2 Ti at 1.93 Å, 2 Mg at 2.01 Å
   O (0.018, 0.000, 0.520): 2 Ti at 1.93 Å, 2 Mg at 2.01 Å

c) P1, 117.5 Å³ per formula unit, relative energy 29.8 kcal/mol; a = 3.311 Å, b = 3.316 Å, c = 10.936 Å, α = 98.6 °, β = 98.1 °, γ = 90.1 °
   Sr (0.362, 0.369, 0.742): 6 O at 2.41–2.71 Å
   Sr (0.636, 0.631, 0.258): 6 O at 2.40–2.71 Å
   Mg (0.249, 0.750, 0.500): 4 O at 2.06 Å
   Ti (0.018, 0.994, 0.999): 4 O at 1.91–2.00 Å
   O (0.196, 0.194, 0.386): 2 Mg at 2.06 Å, 4 Sr at 2.71 Å
   O (0.803, 0.806, 0.614): 2 Mg at 2.06 Å, 4 Sr at 2.71 Å
   O (0.547, 0.051, 0.096): 2 Ti at 1.91–2.00 Å, 2 Sr at 2.40 Å
   O (0.939, 0.453, 0.905): 2 Ti at 1.93–1.96 Å, 2 Sr at 2.41 Å